## Relaxed crystal structure (computed, machine-learned potential, ±0.05 eV per atom)

Cr3Ru3C2
Space group P-3m1 (No. 164), 8 atoms in the conventional cell
Cell: a = 2.759 Å, c = 13.224 Å
Cr ×2 at 0.6667 0.3333 0.1769
Cr ×1 at 0.0000 0.0000 0.0000
Ru ×2 at 0.6667 0.3333 0.6630
Ru ×1 at 0.0000 0.0000 0.5000
C ×2 at 0.3333 0.6667 0.0949
Volume 87.2 Å³ per formula unit, formation energy 0.66 eV per formula unit